Lowest-energy products of mixtures of solids, 0 K (calculated, machine-learned potential)

CrI3 + PmI3: no products of lower energy found
3 TiCl4 + 4 Er → 3 Ti + 4 ErCl3   -333 ± 9 kcal/mol
CdTe + 2 Na → Cd + Na2Te   -52 ± 4 kcal/mol
3 Tl2O + 4 CuO → Tl4O3 + 2 TlCu2O2   -4 ± 7 kcal/mol
ErF3 + NiF2: no products of lower energy found
RhCl3 + FeCl3: no products of lower energy found
P2Se5 + 3 NiSe → NiSe2 + 2 NiPSe3   -28 ± 9 kcal/mol
Ho2Te3 + Nd2Te3: no products of lower energy found

* * *

3 PtSe2 + 4 Dy = 3 Pt + 2 Dy2Se3
Formation energies (eV): PtSe2 -1.177; Dy 0.000; Pt 0.000; Dy2Se3 -10.854.
ΔE = 3×(0.000) + 2×(-10.854) − 3×(-1.177) − 4×(0.000) ≈ -18.18 ± 0.5 eV

MnBr2 + Ag: no products of lower energy found

GeS + 2 K = Ge + K2S
Formation energies (eV): GeS -0.61; K 0.00; Ge 0.00; K2S -3.76.
ΔE = 1×(0.00) + 1×(-3.76) − 1×(-0.61) − 2×(0.00) = -3.15 ± 0.14 eV

* * *

TlF3 + MoF6: no products of lower energy found
CaTe + Be: no products of lower energy found
MnI2 + AsI3: no products of lower energy found
2 IrCl3 + 3 Cd → 2 Ir + 3 CdCl2   -6.94 ± 0.2 eV
BaTe + 3 Tl2Te3 → Te + BaTe3 + 6 TlTe   -0.12 ± 0.7 eV
Lu2S3 + Ga: no products of lower energy found
Tb2Te3 + Cr: no products of lower energy found
AcI3 + CsI: no products of lower energy found

* * *

3 FeI2 + 2 Sc = 3 Fe + 2 ScI3
Formation energies (eV): FeI2 -1.185; Sc 0.000; Fe 0.000; ScI3 -5.196.
ΔE = 3×(0.000) + 2×(-5.196) − 3×(-1.185) − 2×(0.000) ≈ -6.84 ± 0.2 eV

5 Pr2S3 + 4 PtS2 = Pr10S19 + 4 PtS
Formation energies (eV): Pr2S3 -12.133; PtS2 -1.111; Pr10S19 -62.170; PtS -0.820.
ΔE = 1×(-62.170) + 4×(-0.820) − 5×(-12.133) − 4×(-1.111) ≈ -0.34 ± 0.8 eV

4 Eu2S3 + 2 Ga2S3 = Eu3S4 + 3 EuS2 + 2 EuGa2S4
Formation energies (eV): Eu2S3 -10.0595; Ga2S3 -4.3367; Eu3S4 -15.2031; EuS2 -5.1521; EuGa2S4 -9.9032.
ΔE = 1×(-15.2031) + 3×(-5.1521) + 2×(-9.9032) − 4×(-10.0595) − 2×(-4.3367) ≈ -1.55 ± 0.7 eV

Tb2Te3 + 2 La = Tb + 2 LaTe + TbTe
Formation energies (eV): Tb2Te3 -8.157; La 0.000; Tb 0.000; LaTe -3.556; TbTe -3.117.
ΔE = 1×(0.000) + 2×(-3.556) + 1×(-3.117) − 1×(-8.157) − 2×(0.000) ≈ -2.07 ± 0.3 eV

* * *

Sb2S3 + 3 Zn = 2 Sb + 3 ZnS   -4.75 ± 0.3 eV
TbI3 + AlI3: no products of lower energy found
CuF2 + AgF = AgCuF3   -0.15 ± 0.04 eV
KBr + AcBr3: no products of lower energy found

* * *

GaCl3 + LaCl3: no products of lower energy found
BiCl3 + GdCl3: no products of lower energy found
SiI4 + InI3: no products of lower energy found
EuS + W: no products of lower energy found